Isostructural K3PrA6, A = F, Cl and Br, Fm-3m (No. 225) (computed, from a machine-learned potential, ±3 kJ/mol per atom)

| compound | a (Å) | volume per formula unit (Å³) | formation energy from the elements (kJ/mol) |
| --- | --- | --- | --- |
| K3PrF6 | 9.447 | 210.8 | -3268 |
| K3PrCl6 | 11.203 | 351.5 | -2240 |
| K3PrBr6 | 11.762 | 406.8 | -1893 |

Isostructural T3Ti, T = Na, K and Rb, P6_3/mmc (No. 194) (±1.2 kcal/mol per atom)

| compound | a (Å) | c (Å) | volume per formula unit (Å³) | formation energy (kcal/mol) |
| --- | --- | --- | --- | --- |
| Na3Ti | 7.003 | 5.754 | 122.2 | 67 |
| K3Ti | 8.388 | 6.772 | 206.3 | 81 |
| Rb3Ti | 8.883 | 7.108 | 242.8 | 84 |